# Crystal structures (calculated, ±0.7 kcal/mol per atom)

NaY3SiS7
Space group P6_3 (No. 173), 24 atoms in the conventional cell
Cell: a = 9.894 Å, c = 5.641 Å
Na ×2 at 0.0000 0.0000 0.5308; neighbours 6 S at 2.67 Å
Y ×6 at 0.7668 0.6383 0.2572; neighbours 8 S at 2.76–3.09 Å
Si ×2 at 0.3333 0.6667 0.1697; neighbours 4 S at 2.09–2.13 Å
S ×6 at 0.8321 0.7376 0.7826; neighbours 2 Na at 2.67 Å, 4 Y at 2.80–3.09 Å
S ×6 at 0.4133 0.8919 0.0188; neighbours 1 Si at 2.13 Å, 3 Y at 2.76–2.96 Å
S ×2 at 0.6667 0.3333 0.0411; neighbours 1 Si at 2.09 Å, 3 Y at 2.93 Å
Volume 239.1 Å³ per formula unit, formation energy -525 kcal/mol
Same arrangement of atoms: NiLa3FeS7, CdLa3AlS7, Ce3MnAlS7, Pr3GaFeS7

NaSm3S6
Space group Cm (No. 8), 20 atoms in the conventional cell
Cell: a = 12.825 Å, b = 5.617 Å, c = 8.768 Å, β = 132.56 °
Na ×2 at 0.4753 0.5000 0.7997; neighbours 5 S at 2.73–2.91 Å
Sm ×2 at 0.3992 0.0000 0.3890; neighbours 7 S at 2.69–2.93 Å
Sm ×2 at 0.0919 0.5000 0.1733; neighbours 7 S at 2.71–3.04 Å
Sm ×2 at 0.6975 0.5000 0.6184; neighbours 7 S at 2.74–2.90 Å
S ×4 at 0.3268 0.8135 0.0157; neighbours 1 S at 2.10 Å, 3 Sm at 2.86–2.93 Å
S ×2 at 0.4097 0.5000 0.4321; neighbours 1 Na at 2.73 Å, 4 Sm at 2.82–3.04 Å
S ×2 at 0.6712 0.0000 0.5533; neighbours 4 Sm at 2.73–2.84 Å, 1 Na at 2.91 Å
S ×2 at 0.4676 0.0000 0.7718; neighbours 3 Sm at 2.71–2.84 Å, 2 Na at 2.82 Å
S ×2 at 0.1321 0.0000 0.2311; neighbours 4 Sm at 2.69–2.90 Å, 1 Na at 2.84 Å
Volume 232.7 Å³ per formula unit, formation energy -458 kcal/mol